## Crystal structure (computed, ±3 kJ/mol per atom)

### LiNb2P3O12
Space group Cc (No. 9), 72 atoms in the conventional cell
Cell: a = 15.026 Å, b = 8.800 Å, c = 8.622 Å, β = 124.21 °
Li ×4 at 0.2267 0.2970 0.4440; neighbours 3 O at 2.01–2.13 Å
Nb ×4 at 0.8887 0.7492 0.3542; neighbours 6 O at 1.98–2.08 Å
Nb ×4 at 0.1080 0.2468 0.6388; neighbours 6 O at 1.99–2.09 Å
P ×4 at 0.6434 0.6076 0.0428; neighbours 4 O at 1.52–1.54 Å
P ×4 at 0.3512 0.6038 0.4520; neighbours 4 O at 1.52–1.54 Å
P ×4 at 0.0002 0.4588 0.2462; neighbours 4 O at 1.51–1.54 Å
O ×4 at 0.3418 0.6541 0.6129; neighbours 1 P at 1.54 Å, 1 Nb at 1.98 Å
O ×4 at 0.7298 0.6830 0.2288; neighbours 1 P at 1.54 Å, 1 Nb at 2.08 Å, 1 Li at 2.13 Å
O ×4 at 0.0867 0.3580 0.4062; neighbours 1 P at 1.54 Å, 1 Li at 2.01 Å, 1 Nb at 2.09 Å
O ×4 at 0.9593 0.1511 0.4915; neighbours 1 P at 1.52 Å, 1 Nb at 2.03 Å
O ×4 at 0.6551 0.5654 0.5624; neighbours 1 P at 1.53 Å, 1 Nb at 2.00 Å
O ×4 at 0.9188 0.3568 0.0841; neighbours 1 P at 1.53 Å, 1 Nb at 2.00 Å
O ×4 at 0.3359 0.4303 0.4373; neighbours 1 P at 1.54 Å, 1 Li at 2.05 Å, 1 Nb at 2.08 Å
O ×4 at 0.2625 0.6741 0.2657; neighbours 1 P at 1.53 Å, 1 Nb at 2.05 Å
O ×4 at 0.0599 0.4402 0.6884; neighbours 1 P at 1.53 Å, 1 Nb at 1.99 Å
O ×4 at 0.9391 0.4467 0.8038; neighbours 1 P at 1.51 Å, 1 Nb at 2.03 Å
O ×4 at 0.0350 0.8430 0.5007; neighbours 1 P at 1.52 Å, 1 Nb at 2.00 Å
O ×4 at 0.6562 0.6526 0.8861; neighbours 1 P at 1.52 Å, 1 Nb at 2.01 Å
Volume 235.7 Å³ per formula unit, formation energy -4523 kJ/mol